## Crystal structures (computed, from a machine-learned potential, ±0.03 eV/atom)

MnO2
Space group Cm (No. 8), 72 atoms in the conventional cell
Cell: a = 9.651 Å, b = 5.669 Å, c = 13.766 Å, β = 105.42 °
Mn ×4 at 0.4232 0.2384 0.8403
Mn ×4 at 0.8105 0.2404 0.5167
Mn ×2 at 0.1674 0.5000 0.8204
Mn ×2 at 0.1820 0.0000 0.3375
Mn ×2 at 0.1107 0.0000 0.6900
Mn ×4 at 0.5316 0.7463 0.1596
Mn ×2 at 0.0535 0.0000 0.4968
Mn ×2 at 0.7810 0.5000 0.1583
Mn ×2 at 0.7215 0.0000 0.0142
O ×4 at 0.1223 0.2833 0.9143
O ×2 at 0.4714 0.0000 0.7596
O ×2 at 0.3758 0.0000 0.9101
O ×4 at 0.0087 0.7819 0.5896
O ×2 at 0.9835 0.0000 0.7660
O ×2 at 0.8580 0.0000 0.4352
O ×4 at 0.2304 0.2512 0.7547
O ×2 at 0.3572 0.5000 0.9094
O ×2 at 0.7556 0.0000 0.5818
O ×4 at 0.2219 0.7795 0.2430
O ×2 at 0.3551 0.0000 0.4363
O ×4 at 0.1254 0.7778 0.4216
O ×2 at 0.5859 0.5000 0.0851
O ×2 at 0.2431 0.0000 0.5873
O ×2 at 0.9951 0.0000 0.2409
O ×2 at 0.5884 0.0000 0.0853
O ×4 at 0.3366 0.7498 0.0845
O ×2 at 0.9762 0.5000 0.2296
Volume 30.3 Å³ per formula unit, formation energy -1.719 eV/atom

MnO2
Space group C2/m (No. 12), 18 atoms in the conventional cell
Cell: a = 13.650 Å, b = 2.855 Å, c = 4.442 Å, β = 92.16 °
Mn ×4 at 0.3409 0.0000 0.4823
Mn ×2 at 0.5000 0.5000 0.0000
O ×4 at 0.0611 0.5000 0.8076
O ×4 at 0.1012 0.0000 0.3042
O ×4 at 0.2272 0.0000 0.7163
Volume 28.8 Å³ per formula unit, formation energy -1.826 eV/atom